## Mixtures of solids and their lowest-energy products at 0 K (computed, from a machine-learned potential)

3 SnO2 + 4 Lu = 3 Sn + 2 Lu2O3   -2099 ± 20 kJ/mol
8 Mn3N2 + P3N5 = 21 MnN + 3 MnP   -164 ± 130 kJ/mol
PtSe2 + Os: no products of lower energy found
OsCl4 + 2 Pt = Os + 2 PtCl2   -24 ± 13 kJ/mol
3 WO2 + 4 Pm = 3 W + 2 Pm2O3   -1889 ± 20 kJ/mol
YCl3 + Ag: no products of lower energy found